Relaxed crystal structure (computed, machine-learned potential, ±0.05 eV/atom)

ErH2C2NSO9
Space group P2_1/c (No. 14), 64 atoms in the conventional cell
Cell: a = 6.397 Å, b = 8.504 Å, c = 15.167 Å, β = 114.91 °
Er ×4 at 0.6744 0.2628 0.9190; neighbours 8 O at 2.21–2.50 Å
H ×4 at 0.6957 0.0310 0.0655; neighbours 1 O at 0.97 Å
H ×4 at 0.8470 0.9514 0.0216; neighbours 1 O at 0.98 Å
C ×4 at 0.6602 0.9827 0.7629; neighbours 2 O at 1.20 Å
C ×4 at 0.3592 0.9822 0.7640; neighbours 2 O at 1.20 Å
S ×4 at 0.7107 0.6721 0.9631; neighbours 4 O at 1.45–1.49 Å
N ×4 at 0.9253 0.1959 0.6725
O ×4 at 0.7472 0.5023 0.9812; neighbours 1 S at 1.47 Å, 1 Er at 2.21 Å
O ×4 at 0.9366 0.7529 0.0146; neighbours 1 S at 1.49 Å, 1 Er at 2.26 Å
O ×4 at 0.6138 0.7085 0.8605; neighbours 1 S at 1.45 Å
O ×4 at 0.5600 0.7316 0.0072; neighbours 1 S at 1.47 Å, 1 Er at 2.22 Å
O ×4 at 0.7818 0.0688 0.8271; neighbours 1 C at 1.21 Å, 1 Er at 2.44 Å
O ×4 at 0.3671 0.0668 0.8295; neighbours 1 C at 1.21 Å, 1 Er at 2.50 Å
O ×4 at 0.2344 0.8969 0.7003; neighbours 1 C at 1.20 Å, 1 Er at 2.41 Å
O ×4 at 0.6549 0.8970 0.6988; neighbours 1 C at 1.20 Å, 1 Er at 2.40 Å
O ×4 at 0.7633 0.0479 0.0202; neighbours 2 H at 0.97 Å, 1 Er at 2.30 Å
Volume 187.1 Å³ per formula unit, formation energy -1.311 eV/atom